Relaxed crystal structures (calculated, machine-learned potential, ±0.07 eV per atom)

Sr4AlNbO8
Space group P2_1/c (No. 14), 56 atoms in the conventional cell
Cell: a = 7.139 Å, b = 5.783 Å, c = 19.652 Å, β = 97.60 °
Sr ×4 at 0.4979 0.2490 0.6355; neighbours 9 O at 2.39–3.16 Å
Sr ×4 at 0.7095 0.7785 0.5463; neighbours 7 O at 2.37–2.91 Å
Sr ×4 at 0.0266 0.7499 0.9036; neighbours 6 O at 2.39–2.58 Å
Sr ×4 at 0.8584 0.2203 0.2906; neighbours 11 O at 2.59–3.22 Å
Nb ×4 at 0.6621 0.7587 0.7111; neighbours 6 O at 1.88–2.11 Å
Al ×4 at 0.7327 0.2850 0.4427; neighbours 4 O at 1.75–1.80 Å
O ×4 at 0.9408 0.3385 0.9217; neighbours 1 Al at 1.75 Å, 3 Sr at 2.49–2.59 Å
O ×4 at 0.2477 0.0868 0.0572; neighbours 1 Al at 1.75 Å, 3 Sr at 2.37–2.39 Å
O ×4 at 0.5000 0.0067 0.2441; neighbours 2 Nb at 2.05–2.08 Å, 4 Sr at 2.56–3.05 Å
O ×4 at 0.1776 0.2248 0.7053; neighbours 1 Nb at 1.88 Å, 5 Sr at 2.43–3.22 Å
O ×4 at 0.2121 0.0310 0.8382; neighbours 1 Nb at 1.93 Å, 5 Sr at 2.55–2.95 Å
O ×4 at 0.6597 0.2006 0.5218; neighbours 1 Al at 1.77 Å, 4 Sr at 2.50–2.80 Å
O ×4 at 0.4503 0.7088 0.1256; neighbours 1 Al at 1.80 Å, 1 Nb at 2.11 Å, 4 Sr at 2.57–3.16 Å
O ×4 at 0.2036 0.9905 0.3220; neighbours 1 Nb at 1.90 Å, 5 Sr at 2.58–2.91 Å
Volume 201.0 Å³ per formula unit, formation energy -45.85 eV per formula unit

NaV13O18
Space group P1 (No. 1), 32 atoms in the conventional cell
Cell: a = 7.069 Å, b = 7.722 Å, c = 7.724 Å, α = 111.11 °, β = 107.77 °, γ = 107.75 °
Na ×1 at 0.0684 0.0011 0.9964; neighbours 6 O at 2.58–3.04 Å
V ×1 at 0.8712 0.3005 0.8015; neighbours 6 O at 1.97–2.08 Å, 2 V at 2.81–2.85 Å
V ×1 at 0.9252 0.8002 0.4978; neighbours 6 O at 1.97–2.08 Å, 2 V at 2.80–2.85 Å
V ×1 at 0.7901 0.3841 0.4298; neighbours 6 O at 2.01–2.09 Å, 3 V at 2.53–2.85 Å
V ×1 at 0.5883 0.9547 0.3848; neighbours 6 O at 2.02–2.09 Å, 3 V at 2.53–2.85 Å
V ×1 at 0.4272 0.5020 0.3028; neighbours 6 O at 1.97–2.08 Å, 2 V at 2.80–2.85 Å
V ×1 at 0.6335 0.4298 0.0454; neighbours 6 O at 2.02–2.09 Å, 3 V at 2.53–2.85 Å
V ×1 at 0.5053 0.0000 0.0003; neighbours 6 O at 2.01–2.05 Å
V ×1 at 0.3605 0.5704 0.9544; neighbours 6 O at 2.01–2.09 Å, 3 V at 2.53–2.85 Å
V ×1 at 0.5707 0.5010 0.6995; neighbours 6 O at 1.97–2.08 Å, 2 V at 2.81–2.85 Å
V ×1 at 0.4063 0.0457 0.6163; neighbours 6 O at 2.01–2.09 Å, 3 V at 2.53–2.86 Å
V ×1 at 0.2035 0.6156 0.5703; neighbours 6 O at 2.02–2.09 Å, 3 V at 2.53–2.85 Å
V ×1 at 0.0698 0.1982 0.4991; neighbours 6 O at 1.97–2.08 Å, 2 V at 2.81–2.85 Å
V ×1 at 0.1245 0.6974 0.1992; neighbours 6 O at 1.96–2.08 Å, 2 V at 2.80–2.86 Å
O ×1 at 0.8930 0.0544 0.6205; neighbours 4 V at 1.97–2.07 Å, 1 Na at 3.02 Å
O ×1 at 0.7248 0.6217 0.5665; neighbours 4 V at 1.97–2.07 Å, 1 Na at 3.04 Å
O ×1 at 0.6064 0.2379 0.5476; neighbours 5 V at 2.03–2.09 Å
O ×1 at 0.9348 0.5452 0.3080; neighbours 5 V at 2.02–2.09 Å
O ×1 at 0.7724 0.1037 0.2715; neighbours 4 V at 1.98–2.07 Å
O ×1 at 0.6265 0.6916 0.2373; neighbours 5 V at 2.02–2.09 Å
O ×1 at 0.4898 0.2671 0.1645; neighbours 4 V at 2.00–2.09 Å, 1 Na at 2.60 Å
O ×1 at 0.3256 0.8357 0.1029; neighbours 4 V at 2.00–2.09 Å, 1 Na at 2.62 Å
O ×1 at 0.1586 0.4336 0.0553; neighbours 4 V at 1.97–2.07 Å, 1 Na at 3.03 Å
O ×1 at 0.8382 0.5654 0.9453; neighbours 4 V at 1.96–2.07 Å
O ×1 at 0.6687 0.1673 0.8966; neighbours 4 V at 1.98–2.07 Å
O ×1 at 0.5011 0.7290 0.8326; neighbours 4 V at 1.98–2.07 Å
O ×1 at 0.3686 0.3096 0.7623; neighbours 5 V at 2.03–2.09 Å
O ×1 at 0.2228 0.8974 0.7332; neighbours 4 V at 2.00–2.09 Å, 1 Na at 2.58 Å
O ×1 at 0.0589 0.4523 0.6903; neighbours 5 V at 2.03–2.09 Å
O ×1 at 0.3891 0.7627 0.4544; neighbours 5 V at 2.02–2.09 Å
O ×1 at 0.2727 0.3800 0.4347; neighbours 4 V at 1.97–2.07 Å
O ×1 at 0.1034 0.9446 0.3788; neighbours 4 V at 1.97–2.06 Å
Volume 331.3 Å³ per formula unit, formation energy -77.05 eV per formula unit

Fe8N
Space group I4/mmm (No. 139), 18 atoms in the conventional cell
Cell: a = 5.675 Å, c = 6.196 Å
Fe ×4 at 0.0000 0.5000 0.7500; neighbours 14 Fe at 2.54–3.10 Å
Fe ×4 at 0.5000 0.5000 0.7949; neighbours 1 N at 1.83 Å, 13 Fe at 2.43–2.85 Å
Fe ×8 at 0.7424 0.7424 0.5000; neighbours 1 N at 1.95 Å, 8 Fe at 2.43–2.67 Å
N ×2 at 0.0000 0.0000 0.0000; neighbours 6 Fe at 1.83–1.95 Å
Volume 99.8 Å³ per formula unit, formation energy -0.10 eV per formula unit

Li7Fe4P9O32
Space group Ccc2 (No. 37), 208 atoms in the conventional cell
Cell: a = 19.110 Å, b = 19.172 Å, c = 6.314 Å
Li ×4 at 0.7500 0.7500 0.9075; neighbours 2 O at 2.03 Å
Li ×4 at 0.5000 0.5000 0.8687; neighbours 4 O at 2.08–2.11 Å
Li ×8 at 0.4276 0.3224 0.1855; neighbours 3 O at 1.95–2.03 Å
Li ×8 at 0.8222 0.5709 0.8171; neighbours 3 O at 1.96–2.02 Å
Li ×4 at 0.0000 0.5000 0.6348; neighbours 4 O at 2.08–2.10 Å
Fe ×8 at 0.7101 0.5908 0.3785; neighbours 6 O at 1.96–2.07 Å
Fe ×8 at 0.4099 0.2104 0.6252; neighbours 6 O at 1.96–2.07 Å
P ×4 at 0.2500 0.2500 0.4953; neighbours 4 O at 1.52–1.55 Å
P ×8 at 0.4366 0.3718 0.6183; neighbours 4 O at 1.49–1.61 Å
P ×8 at 0.6773 0.5729 0.8686; neighbours 4 O at 1.50–1.60 Å
P ×8 at 0.4260 0.1780 0.1355; neighbours 4 O at 1.50–1.59 Å
P ×8 at 0.8718 0.5642 0.3860; neighbours 4 O at 1.49–1.61 Å
O ×8 at 0.3906 0.3802 0.8311; neighbours 2 P at 1.60–1.61 Å
O ×8 at 0.3871 0.3703 0.4293; neighbours 1 P at 1.52 Å, 1 Li at 1.95 Å, 1 Fe at 2.03 Å
O ×8 at 0.4897 0.4289 0.6161; neighbours 1 P at 1.49 Å, 2 Li at 2.08–2.11 Å
O ×8 at 0.7486 0.6854 0.3551; neighbours 1 P at 1.52 Å, 1 Fe at 1.96 Å
O ×8 at 0.3130 0.2485 0.6497; neighbours 1 P at 1.55 Å, 1 Fe at 2.00 Å, 1 Li at 2.03 Å
O ×8 at 0.7079 0.6012 0.0705; neighbours 1 P at 1.50 Å, 1 Fe at 1.96 Å
O ×8 at 0.7279 0.5895 0.6897; neighbours 1 P at 1.52 Å, 1 Fe at 1.99 Å, 1 Li at 2.01 Å
O ×8 at 0.6544 0.5021 0.3751; neighbours 1 P at 1.50 Å, 1 Fe at 2.01 Å
O ×8 at 0.4697 0.2999 0.6473; neighbours 1 P at 1.53 Å, 1 Li at 2.03 Å, 1 Fe at 2.07 Å
O ×8 at 0.4099 0.2283 0.3153; neighbours 1 P at 1.52 Å, 1 Fe at 1.99 Å, 1 Li at 2.01 Å
O ×8 at 0.3974 0.2084 0.9333; neighbours 1 P at 1.51 Å, 1 Fe at 1.96 Å
O ×8 at 0.8707 0.6134 0.5753; neighbours 1 P at 1.52 Å, 1 Li at 1.96 Å, 1 Fe at 2.03 Å
O ×8 at 0.7999 0.5309 0.3583; neighbours 1 P at 1.53 Å, 1 Li at 2.02 Å, 1 Fe at 2.07 Å
O ×8 at 0.8798 0.6099 0.1729; neighbours 2 P at 1.59–1.61 Å
O ×8 at 0.4987 0.1558 0.6273; neighbours 1 P at 1.50 Å, 1 Fe at 1.99 Å
O ×8 at 0.9291 0.5112 0.3873; neighbours 1 P at 1.49 Å, 2 Li at 2.08–2.10 Å
Volume 578.3 Å³ per formula unit, formation energy -125.76 eV per formula unit

SrPa3
Space group I4/mmm (No. 139), 8 atoms in the conventional cell
Cell: a = 4.832 Å, c = 9.573 Å
Sr ×2 at 0.5000 0.5000 0.5000; neighbours 14 Pa at 3.40–4.79 Å, 4 Sr at 4.83 Å
Pa ×4 at 0.0000 0.5000 0.2500; neighbours 14 Pa at 3.40–4.83 Å, 4 Sr at 3.40 Å
Pa ×2 at 0.0000 0.0000 0.5000; neighbours 12 Pa at 3.40–4.83 Å, 6 Sr at 3.42–4.79 Å
Volume 111.7 Å³ per formula unit, formation energy 2.34 eV per formula unit

KBC4N4
Space group I4_1/a (No. 88), 40 atoms in the conventional cell, origin choice 2
Cell: a = 6.921 Å, c = 14.032 Å
K ×4 at 0.0000 0.2500 0.6250; neighbours 8 N at 2.88–3.08 Å
B ×4 at 0.5000 0.2500 0.3750; neighbours 4 C at 1.59 Å
C ×16 at 0.6105 0.9033 0.6891; neighbours 1 N at 1.16 Å, 1 B at 1.59 Å
N ×16 at 0.2329 0.4425 0.4840; neighbours 1 C at 1.16 Å, 2 K at 2.88–3.08 Å
Volume 168.0 Å³ per formula unit, formation energy -0.54 eV per formula unit